# Crystal structure (calculated, from a machine-learned potential, ±0.05 eV/atom)

Dy3Ge5
Space group Fdd2 (No. 43), 64 atoms in the conventional cell
Cell: a = 5.712 Å, b = 17.129 Å, c = 13.666 Å
Dy ×8 at 0.0000 0.0000 0.9954
Dy ×16 at 0.2369 0.4181 0.7529
Ge ×8 at 0.0000 0.5000 0.9442
Ge ×16 at 0.6909 0.4347 0.6501
Ge ×16 at 0.7524 0.4129 0.8323
Volume 167.1 Å³ per formula unit, formation energy -0.795 eV/atom